# Crystal structures (calculated, ±0.05 eV/atom)

### Ba5Ge2N6
Space group C2/c (No. 15), 52 atoms in the conventional cell
Cell: a = 10.631 Å, b = 6.939 Å, c = 14.240 Å, β = 99.94 °
Ba ×8; neighbours 7 N at 2.78–3.46 Å
Ba ×8; neighbours 5 N at 2.58–2.80 Å
Ba ×4; neighbours 6 N at 2.63–3.26 Å
Ge ×8; neighbours 4 N at 1.85–1.98 Å, 1 Ge at 2.67 Å
N ×8; neighbours 1 Ge at 1.85 Å, 5 Ba at 2.58–2.96 Å
N ×8; neighbours 1 Ge at 1.88 Å, 5 Ba at 2.63–3.00 Å
N ×8; neighbours 2 Ge at 1.92–1.98 Å, 5 Ba at 2.77–3.46 Å
Volume 258.7 Å³ per formula unit, formation energy -0.676 eV/atom

### LiTiSiO4
Space group Imm2 (No. 44), 28 atoms in the conventional cell
Cell: a = 5.695 Å, b = 5.716 Å, c = 7.903 Å
Li ×4; neighbours 6 O at 2.02–2.10 Å
Ti ×4; neighbours 6 O at 1.96–2.11 Å, 1 Ti at 2.71 Å
Si ×2; neighbours 4 O at 1.63–1.65 Å
Si ×2; neighbours 4 O at 1.64–1.66 Å
O ×4; neighbours 1 Si at 1.64 Å, 1 Ti at 1.98 Å, 2 Li at 2.08 Å
O ×4; neighbours 1 Si at 1.66 Å, 1 Li at 2.02 Å, 2 Ti at 2.11 Å
O ×4; neighbours 1 Si at 1.65 Å, 2 Ti at 2.04 Å, 1 Li at 2.10 Å
O ×4; neighbours 1 Si at 1.63 Å, 1 Ti at 1.96 Å, 2 Li at 2.09 Å
Volume 64.3 Å³ per formula unit, formation energy -3.004 eV/atom

### BaCoPrTaO6
Space group Pc (No. 7), 20 atoms in the conventional cell
Cell: a = 5.652 Å, b = 5.735 Å, c = 9.781 Å, β = 125.26 °
Ba ×2; neighbours 12 O at 2.61–3.13 Å
Pr ×2; neighbours 10 O at 2.39–3.34 Å
Ta ×2; neighbours 6 O at 1.97–2.00 Å
Co ×2; neighbours 6 O at 2.09–2.15 Å
O ×2; neighbours 1 Ta at 1.99 Å, 1 Co at 2.11 Å, 1 Pr at 2.43 Å, 2 Ba at 2.81–2.88 Å
O ×2; neighbours 1 Ta at 1.99 Å, 1 Co at 2.12 Å, 2 Pr at 2.63–2.78 Å, 2 Ba at 2.66–3.10 Å
O ×2; neighbours 1 Ta at 2.00 Å, 1 Co at 2.11 Å, 2 Pr at 2.54–2.88 Å, 2 Ba at 2.63–3.13 Å
O ×2; neighbours 1 Ta at 1.97 Å, 1 Co at 2.15 Å, 1 Pr at 2.45 Å, 2 Ba at 2.85 Å
O ×2; neighbours 1 Ta at 2.00 Å, 1 Co at 2.12 Å, 2 Pr at 2.39–3.31 Å, 2 Ba at 2.78–3.06 Å
O ×2; neighbours 1 Ta at 1.97 Å, 1 Co at 2.09 Å, 2 Pr at 2.43–3.34 Å, 2 Ba at 2.61–3.07 Å
Volume 129.5 Å³ per formula unit, formation energy -3.023 eV/atom